Relaxed crystal structures (calculated, ±0.05 eV/atom)

Ca11Ir2N10
Space group P2_1/c (No. 14), 46 atoms in the conventional cell
Cell: a = 3.684 Å, b = 14.555 Å, c = 15.215 Å, β = 100.71 °
Ca ×2 at 0.0000 0.5000 0.0000
Ca ×4 at 0.4890 0.2190 0.4759
Ca ×4 at 0.2821 0.0357 0.2902
Ca ×4 at 0.2763 0.3321 0.2106
Ca ×4 at 0.9057 0.0960 0.8918
Ca ×4 at 0.3732 0.6179 0.3862
Ir ×4 at 0.8361 0.2960 0.8037
N ×4 at 0.7593 0.1172 0.6214
N ×4 at 0.9405 0.8240 0.9704
N ×4 at 0.6673 0.5314 0.6925
N ×4 at 0.4948 0.0765 0.5771
N ×4 at 0.1047 0.6185 0.1072
Volume 400.8 Å³ per formula unit, formation energy -0.426 eV/atom

Rb2CuPbN6O12
Space group Fmmm (No. 69), 88 atoms in the conventional cell
Cell: a = 10.473 Å, b = 10.507 Å, c = 10.959 Å
Rb ×8 at 0.7500 0.7500 0.2500
Cu ×4 at 0.5000 0.5000 0.0000
Pb ×4 at 0.5000 0.5000 0.5000
N ×8 at 0.0000 0.1947 0.0000
N ×8 at 0.0000 0.5000 0.2893
N ×8 at 0.6946 0.5000 0.0000
O ×16 at 0.7445 0.5000 0.4028
O ×16 at 0.0000 0.6013 0.2293
O ×16 at 0.3982 0.7446 0.5000
Volume 301.5 Å³ per formula unit, formation energy -0.619 eV/atom

NdB3O6
Space group Pnma (No. 62), 160 atoms in the conventional cell
Cell: a = 16.122 Å, b = 7.460 Å, c = 12.416 Å
Nd ×4 at 0.3301 0.2500 0.5701
Nd ×4 at 0.8741 0.7500 0.7224
Nd ×4 at 0.4528 0.2500 0.9137
Nd ×4 at 0.6207 0.2500 0.5040
B ×8 at 0.5598 0.9265 0.8447
B ×8 at 0.4724 0.4379 0.6811
B ×8 at 0.8888 0.0777 0.1460
B ×8 at 0.2175 0.9288 0.6871
B ×8 at 0.3446 0.9254 0.0188
B ×8 at 0.2567 0.4314 0.8700
O ×8 at 0.6663 0.5582 0.0675
O ×8 at 0.3695 0.0734 0.2338
O ×4 at 0.7543 0.2500 0.3501
O ×8 at 0.2188 0.0560 0.6003
O ×8 at 0.4829 0.9828 0.7918
O ×4 at 0.0588 0.7500 0.1997
O ×4 at 0.2744 0.7500 0.3633
O ×8 at 0.2754 0.5130 0.7679
O ×8 at 0.4270 0.9493 0.0666
O ×8 at 0.4495 0.5615 0.3746
O ×4 at 0.1622 0.2500 0.4669
O ×8 at 0.6855 0.5349 0.5812
O ×4 at 0.9203 0.2500 0.1110
O ×8 at 0.4071 0.9643 0.6274
O ×4 at 0.0480 0.7500 0.6077
Volume 93.3 Å³ per formula unit, formation energy -3.104 eV/atom

LiCo3P3O11
Space group P2_1/c (No. 14), 72 atoms in the conventional cell
Cell: a = 9.649 Å, b = 9.523 Å, c = 10.101 Å, β = 119.88 °
Li ×4 at 0.3140 0.1744 0.2993
Co ×4 at 0.2722 0.6319 0.6282
Co ×4 at 0.9175 0.3670 0.7331
Co ×4 at 0.9027 0.6276 0.8965
P ×4 at 0.5937 0.4352 0.7423
P ×4 at 0.8894 0.6603 0.5635
P ×4 at 0.2388 0.9260 0.4300
O ×4 at 0.7667 0.7197 0.4089
O ×4 at 0.0863 0.5023 0.9171
O ×4 at 0.2698 0.5188 0.8082
O ×4 at 0.4547 0.9778 0.1353
O ×4 at 0.2472 0.9826 0.7444
O ×4 at 0.7769 0.2677 0.0650
O ×4 at 0.8893 0.5007 0.5646
O ×4 at 0.9483 0.2739 0.4087
O ×4 at 0.3827 0.5266 0.0883
O ×4 at 0.5780 0.2212 0.2275
O ×4 at 0.8728 0.7264 0.6961
Volume 201.2 Å³ per formula unit, formation energy -2.181 eV/atom

SrEuW4O12
Space group P4/mmm (No. 123), 18 atoms in the conventional cell
Cell: a = 5.477 Å, c = 7.746 Å
Sr ×1 at 0.0000 0.0000 0.0000
Eu ×1 at 0.5000 0.5000 0.5000
W ×4 at 0.5000 0.0000 0.7500
O ×8 at 0.7504 0.2496 0.7500
O ×2 at 0.5000 0.0000 0.0000
O ×2 at 0.5000 0.0000 0.5000
Volume 232.4 Å³ per formula unit, formation energy -2.525 eV/atom
Same arrangement of atoms: KNaW4O12, BaSmFe4O12, CaSmMn4O12, BaDyMn4O12

BaIn4
Space group I4/mmm (No. 139), 10 atoms in the conventional cell
Cell: a = 4.926 Å, c = 11.874 Å
Ba ×2 at 0.5000 0.5000 0.5000
In ×4 at 0.0000 0.5000 0.2500
In ×4 at 0.5000 0.5000 0.1169
Volume 144.1 Å³ per formula unit, formation energy -0.470 eV/atom
Same arrangement of atoms: RbIn4, SrIn4, YbGa4

Tb2Zr2O7
Space group P4_2/mmc (No. 131), 22 atoms in the conventional cell
Cell: a = 7.322 Å, c = 5.389 Å
Tb ×4 at 0.0000 0.7480 0.0000
Zr ×4 at 0.5000 0.2235 0.0000
O ×8 at 0.2889 0.7111 0.7500
O ×4 at 0.5000 0.0000 0.2313
O ×2 at 0.0000 0.0000 0.7500
Volume 144.4 Å³ per formula unit, formation energy -3.777 eV/atom

Rb2KGaBr6
Space group Fm-3m (No. 225), 40 atoms in the conventional cell
Cell: a = 11.060 Å
K ×4 at 0.0000 0.0000 0.0000
Rb ×8 at 0.7500 0.7500 0.2500
Ga ×4 at 0.0000 0.5000 0.0000
Br ×24 at 0.7267 0.0000 0.0000
Volume 338.3 Å³ per formula unit, formation energy -1.548 eV/atom
Same arrangement of atoms: Sr2EuCrO6, Cs2TlBiI6, Ba2DyMoO6, Na2LiAuF6

Relaxed crystal structure (±0.05 eV per atom)

C2H6Br2S
Space group P2_1/c (No. 14), 44 atoms in the conventional cell
Cell: a = 7.253 Å, b = 7.285 Å, c = 11.219 Å, β = 93.24 °
H ×4 at 0.0132 0.7762 0.4832; neighbours 1 C at 1.09 Å
H ×4 at 0.1212 0.6565 0.3653; neighbours 1 C at 1.09 Å
H ×4 at 0.1363 0.9018 0.3751; neighbours 1 C at 1.09 Å
H ×4 at 0.1549 0.9162 0.1442; neighbours 1 C at 1.09 Å
H ×4 at 0.2805 0.0599 0.0464; neighbours 1 C at 1.09 Å
H ×4 at 0.3983 0.9543 0.1735; neighbours 1 C at 1.09 Å
C ×4 at 0.1287 0.7744 0.4253; neighbours 3 H at 1.09 Å, 1 S at 1.79 Å
C ×4 at 0.2868 0.9404 0.1052; neighbours 3 H at 1.09 Å, 1 S at 1.79 Å
S ×4 at 0.3400 0.7462 0.0151; neighbours 2 C at 1.79 Å, 1 Br at 2.30 Å
Br ×4 at 0.2232 0.2711 0.3254; neighbours 1 Br at 2.72 Å
Br ×4 at 0.2959 0.5189 0.1527; neighbours 1 S at 2.30 Å, 1 Br at 2.72 Å
Volume 148.0 Å³ per formula unit, formation energy -2.14 eV per formula unit